# Lowest-energy products of mixtures of solids, 0 K (computed)

SmI3 + TmI3: no products of lower energy found
AsBr3 + ZrBr4: no products of lower energy found
27 GeF2 + 27 Ni = 5 Ge3F8 + 7 NiF2 + 4 Ni5Ge3   -1478 ± 80 kJ/mol
InBr3 + YBr3: no products of lower energy found
TbCl3 + GaCl3: no products of lower energy found
Tb2S3 + Zn: no products of lower energy found

# Bond lengths by coordination number

- Sm–I: neighbours 6, average length, median 3.23 Å, average length, middle 80% 3.08–3.33 Å, crystals 4, example RbSmI3
- Sm–I: neighbours 7, average length, median 3.31 Å, average length, middle 80% 3.29–3.35 Å, crystals 5, example RbSm2I5
- Sm–I: neighbours 8, average length, median 3.42 Å, average length, middle 80% 3.37–3.43 Å, crystals 6, example LaSmI4

# SmIO polymorphs (±0.5 kcal/mol)

1) P4/nmm, 72.5 Å³ per formula unit, relative energy 0.0 kcal/mol; a = 3.985 Å, c = 9.132 Å; origin choice 2
   Sm (0.250, 0.250, 0.125): 4 O at 2.30 Å, 5 I at 3.37–4.13 Å
   I (0.250, 0.250, 0.673): 5 Sm at 3.37–4.13 Å
   O (0.250, 0.750, 0.000): 4 Sm at 2.30 Å
2) R-3m, 73.5 Å³ per formula unit, relative energy 6.7 kcal/mol; a = 3.974 Å, c = 32.259 Å
   Sm (0.333, 0.667, 0.878): 4 O at 2.30–2.36 Å, 3 I at 3.17 Å
   I (0.667, 0.333, 0.946): 3 Sm at 3.17 Å
   O (0.333, 0.667, 0.807): 4 Sm at 2.30–2.36 Å

# Lowest-energy products of mixtures of solids, 0 K

SmI3 + CdI2: no products of lower energy found
SmBr3 + CoBr2: no products of lower energy found
3 SnS + 2 Ac ⟶ 3 Sn + Ac2S3   -213 ± 16 kcal/mol
ZrCl4 + CCl4: no products of lower energy found
CsCl + Mg: no products of lower energy found
SnO2 + Fe: no products of lower energy found
2 PaCl5 + V ⟶ 2 PaCl4 + VCl2   -55 ± 6 kcal/mol
Ce2S3 + 2 Sm ⟶ Ce + CeS + 2 SmS   -47 ± 6 kcal/mol

# Crystal structure (±0.03 eV per atom)

### RbSm2I5
Space group P2_1/c (No. 14), 32 atoms in the conventional cell
Cell: a = 9.964 Å, b = 8.894 Å, c = 14.175 Å, β = 90.19 °
Rb ×4 at 0.0073 0.9470 0.8317
Sm ×4 at 0.5025 0.9724 0.8202
Sm ×4 at 0.7488 0.9241 0.5059
I ×4 at 0.0406 0.8245 0.5839
I ×4 at 0.7180 0.1648 0.6826
I ×4 at 0.7303 0.6898 0.7816
I ×4 at 0.7163 0.5423 0.5025
I ×4 at 0.5427 0.3370 0.9016
Volume 314.0 Å³ per formula unit, formation energy -14.74 eV per formula unit

# Lowest-energy products of mixtures of solids, 0 K

2 SmI3 + Sn ⟶ 2 SmI2 + SnI2   -0.46 ± 0.18 eV
9 CsI + 3 PbI2 ⟶ 2 Cs4PbI6 + CsPbI3   -0.57 ± 0.2 eV
NbF5 + MgF2: no products of lower energy found
BiCl3 + WCl6: no products of lower energy found

2 SmI3 + Cr ⟶ CrI2 + 2 SmI2   -0.65 ± 0.18 eV
Bi2Se3 + SiSe2: no products of lower energy found
PrF3 + MoF6: no products of lower energy found
CeO2 + Ag: no products of lower energy found
CdI2 + NiI2: no products of lower energy found
TmCl3 + AuCl3: no products of lower energy found

SmI3 + GeI2: no products of lower energy found

ReSe2 + 4 Na -> Re + 2 Na2Se
Formation energies (kcal/mol): ReSe2 -31; Na 0; Re 0; Na2Se -88.
ΔE = 1×(0) + 2×(-88) − 1×(-31) − 4×(0) = -145 ± 6 kcal/mol

SnI4 + BaI2: no products of lower energy found
2 SmI3 + 2 Tl → TlI + TlSm2I5   -37 ± 5 kcal/mol
Np2S5 + 2 Ga → 2 GaS + Np2S3   -59 ± 18 kcal/mol
OsTe2 + MoTe2: no products of lower energy found

4 SnI4 + 8 Ni = 5 NiI2 + 3 SnI2 + Ni3Sn   -2.30 ± 0.6 eV
NiSe + Na2Se: no products of lower energy found